Crystal structures (calculated, machine-learned potential, ±0.05 eV per atom)

VH8P2N2O8
Space group P4bm (No. 100), 42 atoms in the conventional cell
Cell: a = 8.354 Å, c = 5.611 Å
V ×2; neighbours 5 O at 1.59–1.98 Å
P ×4; neighbours 4 O at 1.50–1.61 Å
H ×4; neighbours 1 N at 1.02 Å
H ×8; neighbours 1 N at 1.02 Å
H ×4; neighbours 1 N at 1.04 Å
N ×4; neighbours 4 H at 1.02–1.04 Å
O ×2; neighbours 1 V at 1.59 Å
O ×2; neighbours 2 P at 1.61 Å
O ×8; neighbours 1 P at 1.52 Å, 1 V at 1.98 Å
O ×4; neighbours 1 P at 1.50 Å
Volume 195.8 Å³ per formula unit, formation energy -32.55 eV per formula unit

VH8P2N2O8
Space group Pba2 (No. 32), 42 atoms in the conventional cell
Cell: a = 8.311 Å, b = 8.347 Å, c = 5.615 Å
V ×2; neighbours 5 O at 1.59–1.99 Å
P ×4; neighbours 4 O at 1.49–1.61 Å
H ×4; neighbours 1 N at 1.02 Å
H ×4; neighbours 1 N at 1.03 Å
H ×4; neighbours 1 N at 1.02 Å
H ×4; neighbours 1 N at 1.04 Å
N ×4; neighbours 4 H at 1.02–1.04 Å
O ×2; neighbours 1 V at 1.59 Å
O ×2; neighbours 2 P at 1.61 Å
O ×4; neighbours 1 P at 1.52 Å, 1 V at 1.98 Å
O ×4; neighbours 1 P at 1.49 Å
O ×4; neighbours 1 P at 1.53 Å, 1 V at 1.99 Å
Volume 194.8 Å³ per formula unit, formation energy -32.62 eV per formula unit

VH7PN2O5
Space group P2_1 (No. 4), 32 atoms in the conventional cell
Cell: a = 6.728 Å, b = 4.875 Å, c = 8.376 Å, β = 90.35 °
V ×2; neighbours 5 O at 1.60–2.57 Å, 1 N at 2.14 Å
P ×2; neighbours 4 O at 1.51–1.57 Å
H ×2; neighbours 1 N at 1.02 Å
H ×2; neighbours 1 N at 1.02 Å
H ×2; neighbours 1 N at 1.02 Å
H ×2; neighbours 1 N at 1.03 Å
H ×2; neighbours 1 N at 1.02 Å
H ×2; neighbours 1 N at 1.02 Å
H ×2; neighbours 1 N at 1.03 Å
N ×2; neighbours 3 H at 1.02 Å, 1 V at 2.14 Å
N ×2; neighbours 4 H at 1.02 Å
O ×2; neighbours 1 P at 1.51 Å
O ×2; neighbours 1 V at 1.60 Å
O ×2; neighbours 1 P at 1.57 Å, 2 V at 1.97–2.57 Å
O ×2; neighbours 1 P at 1.52 Å, 1 V at 1.98 Å
O ×2; neighbours 1 P at 1.55 Å, 1 V at 1.99 Å
Volume 137.3 Å³ per formula unit, formation energy -21.84 eV per formula unit